Relaxed crystal structures (calculated, from a machine-learned potential, ±0.05 eV per atom)

### PmSmIn2
Space group Fm-3m (No. 225), 16 atoms in the conventional cell
Cell: a = 7.583 Å
Pm ×4 at 0.0000 0.0000 0.0000; neighbours 8 In at 3.28 Å, 6 Sm at 3.79 Å
Sm ×4 at 0.0000 0.5000 0.0000; neighbours 8 In at 3.28 Å, 6 Pm at 3.79 Å
In ×8 at 0.2500 0.7500 0.2500; neighbours 4 Pm at 3.28 Å, 4 Sm at 3.28 Å
Volume 109.0 Å³ per formula unit, formation energy −2.46 eV per formula unit
Same arrangement of atoms: HoTmCu2, Li2HgBi, CaCeHg2, SmYIn2

### Sm3Ge5
Space group Fdd2 (No. 43), 64 atoms in the conventional cell
Cell: a = 5.816 Å, b = 17.415 Å, c = 13.871 Å
Sm ×8 at 0.2500 0.7500 0.7501; neighbours 10 Ge at 3.00–3.40 Å, 8 Sm at 3.96–4.16 Å
Sm ×16 at 0.5067 0.8316 0.9937; neighbours 10 Ge at 2.98–3.42 Å, 8 Sm at 3.96–4.16 Å
Ge ×16 at 0.2058 0.5698 0.8425; neighbours 2 Ge at 2.53–2.59 Å, 6 Sm at 2.98–3.42 Å
Ge ×16 at 0.5094 0.6629 0.9131; neighbours 3 Ge at 2.53–2.59 Å, 6 Sm at 3.03–3.20 Å
Ge ×8 at 0.5000 0.5000 0.5538; neighbours 2 Ge at 2.56 Å, 6 Sm at 3.00–3.31 Å
Volume 175.6 Å³ per formula unit, formation energy −6.65 eV per formula unit

### MgMn2FeWO6
Space group P1 (No. 1), 11 atoms in the conventional cell
Cell: a = 5.222 Å, b = 5.229 Å, c = 5.822 Å, α = 64.87 °, β = 66.04 °, γ = 60.21 °
Mg ×1 at 0.3545 0.3520 0.9411; neighbours 6 O at 2.00–2.11 Å
Mn ×1 at 0.1794 0.1850 0.4502; neighbours 6 O at 2.09–2.29 Å, 1 W at 2.74 Å
Mn ×1 at 0.7206 0.7105 0.8444; neighbours 6 O at 2.05–2.48 Å
Fe ×1 at 0.5247 0.5378 0.4158; neighbours 6 O at 2.01–2.44 Å
W ×1 at 0.0000 0.0047 0.9866; neighbours 6 O at 1.98–2.17 Å, 1 Mn at 2.74 Å
O ×1 at 0.7510 0.3887 0.7076; neighbours 1 Mg at 2.01 Å, 2 Mn at 2.06–2.16 Å, 1 Fe at 2.12 Å, 1 W at 2.17 Å
O ×1 at 0.1268 0.7675 0.7241; neighbours 1 Mg at 2.01 Å, 1 W at 2.07 Å, 2 Mn at 2.08–2.16 Å, 1 Fe at 2.30 Å
O ×1 at 0.3743 0.1180 0.7324; neighbours 1 Mg at 2.00 Å, 2 Mn at 2.05–2.09 Å, 1 W at 2.10 Å, 1 Fe at 2.44 Å
O ×1 at 0.9513 0.2836 0.1672; neighbours 1 W at 2.00 Å, 1 Mg at 2.10 Å, 2 Mn at 2.16–2.36 Å, 1 Fe at 2.21 Å
O ×1 at 0.6153 0.9421 0.1750; neighbours 1 W at 1.98 Å, 1 Mg at 2.10 Å, 1 Fe at 2.14 Å, 2 Mn at 2.29–2.44 Å
O ×1 at 0.2882 0.5932 0.1876; neighbours 1 Fe at 2.01 Å, 1 W at 2.08 Å, 1 Mg at 2.11 Å, 2 Mn at 2.22–2.48 Å
Volume 121.0 Å³ per formula unit, formation energy −21.38 eV per formula unit

### SrAlO3
Space group Pm-3m (No. 221), 5 atoms in the conventional cell
Cell: a = 3.789 Å
Sr ×1 at 0.0000 0.0000 0.0000; neighbours 12 O at 2.68 Å
Al ×1 at 0.5000 0.5000 0.5000; neighbours 6 O at 1.89 Å
O ×3 at 0.5000 0.5000 0.0000; neighbours 2 Al at 1.89 Å, 4 Sr at 2.68 Å
Volume 54.4 Å³ per formula unit, formation energy −14.48 eV per formula unit
Same arrangement of atoms: LiBaO3, RbPbF3, LiGdO3, HoSiO3